## QN (P6_3mc), Q = B, Al, Ga, In and Tl (calculated)

| compound | a (Å) | c (Å) | volume per formula unit (Å³) | Q–N distance (Å) |
| --- | --- | --- | --- | --- |
| BN | 2.539 | 4.198 | 11.7 | 1.56 |
| AlN | 3.102 | 4.969 | 20.7 | 1.88 |
| GaN | 3.181 | 5.175 | 22.7 | 1.94 |
| InN | 3.525 | 5.686 | 30.6 | 2.15 |
| TlN | 3.650 | 5.923 | 34.2 | 2.23 |